Relaxed crystal structure (computed, ±0.03 eV/atom)

### LiCr2S3O12
Space group P-1 (No. 2), 36 atoms in the conventional cell
Cell: a = 8.401 Å, b = 8.455 Å, c = 8.458 Å, α = 60.21 °, β = 89.06 °, γ = 61.23 °
Li ×1 at 0.5000 0.0000 0.5000; neighbours 6 O at 2.11–2.26 Å
Li ×1 at 0.0000 0.0000 0.0000; neighbours 4 O at 2.22–2.25 Å
Cr ×2 at 0.5645 0.2849 0.8611; neighbours 6 O at 1.94–1.98 Å
Cr ×2 at 0.9307 0.7216 0.6356; neighbours 6 O at 2.02–2.44 Å
S ×2 at 0.7439 0.8128 0.9402; neighbours 4 O at 1.44–1.50 Å
S ×2 at 0.2558 0.7787 0.7640; neighbours 4 O at 1.45–1.50 Å
S ×2 at 0.2629 0.4828 0.4630; neighbours 4 O at 1.45–1.48 Å
O ×2 at 0.7310 0.8270 0.7598; neighbours 1 S at 1.47 Å, 1 Cr at 2.04 Å, 1 Li at 2.22 Å
O ×2 at 0.2650 0.3025 0.4753; neighbours 1 S at 1.47 Å, 1 Cr at 2.05 Å, 1 Li at 2.26 Å
O ×2 at 0.6108 0.4554 0.1459; neighbours 1 S at 1.47 Å, 1 Cr at 1.94 Å
O ×2 at 0.9356 0.1601 0.3055; neighbours 1 S at 1.46 Å, 1 Cr at 2.03 Å
O ×2 at 0.7553 0.9981 0.9080; neighbours 1 S at 1.50 Å, 1 Cr at 1.98 Å, 1 Li at 2.22 Å
O ×2 at 0.2467 0.8263 0.9135; neighbours 1 S at 1.50 Å, 1 Cr at 1.98 Å, 1 Li at 2.25 Å
O ×2 at 0.3144 0.9027 0.6145; neighbours 1 S at 1.45 Å, 1 Li at 2.11 Å, 1 Cr at 2.44 Å
O ×2 at 0.0903 0.3853 0.9082; neighbours 1 S at 1.44 Å, 1 Cr at 2.26 Å
O ×2 at 0.4279 0.3864 0.6127; neighbours 1 S at 1.46 Å, 1 Cr at 1.95 Å
O ×2 at 0.4349 0.1564 0.0179; neighbours 1 S at 1.47 Å, 1 Cr at 1.94 Å
O ×2 at 0.0873 0.6258 0.4800; neighbours 1 S at 1.45 Å, 1 Cr at 2.02 Å
O ×2 at 0.2755 0.6158 0.2723; neighbours 1 S at 1.48 Å, 1 Cr at 1.97 Å
Volume 218.5 Å³ per formula unit, formation energy -1.821 eV/atom